Relaxed crystal structures (calculated, from a machine-learned potential, ±5 kJ/mol per atom)

Cr4TiN4
Space group P-1 (No. 2), 18 atoms in the conventional cell
Cell: a = 4.978 Å, b = 5.209 Å, c = 7.631 Å, α = 79.20 °, β = 72.84 °, γ = 67.72 °
Ti ×2 at 0.5958 0.7809 0.1983
Cr ×2 at 0.8684 0.6890 0.7836
Cr ×2 at 0.2234 0.7437 0.9702
Cr ×2 at 0.0356 0.7627 0.4003
Cr ×2 at 0.5492 0.2582 0.3959
N ×2 at 0.2859 0.0098 0.4040
N ×2 at 0.8047 0.9175 0.9594
N ×2 at 0.3857 0.5275 0.1891
N ×2 at 0.2145 0.4816 0.5996
Volume 87.2 Å³ per formula unit, formation energy −533 kJ/mol

CrVN2
Space group R-3m (No. 166), 12 atoms in the conventional cell
Cell: a = 2.941 Å, c = 14.142 Å
V ×3 at 0.3333 0.6667 0.1667
Cr ×3 at 0.0000 0.0000 0.0000
N ×6 at 0.0000 0.0000 0.2510
Volume 35.3 Å³ per formula unit, formation energy −312 kJ/mol
Same arrangement of atoms: MnZrN2, AgSnSe2, NaBiTe2, ZrNbN2

CrWN2
Space group R3m (No. 160), 12 atoms in the conventional cell
Cell: a = 2.871 Å, c = 15.949 Å
Cr ×3 at 0.0000 0.0000 0.1683
W ×3 at 0.0000 0.0000 0.0009
N ×3 at 0.3333 0.6667 0.2508
N ×3 at 0.6667 0.3333 0.0852
Volume 38.0 Å³ per formula unit, formation energy −150 kJ/mol

YCrN2
Space group Pbca (No. 61), 64 atoms in the conventional cell
Cell: a = 5.819 Å, b = 11.796 Å, c = 12.213 Å
Y ×8 at 0.0260 0.0938 0.3155
Y ×8 at 0.4746 0.2514 0.4165
Cr ×8 at 0.6588 0.9619 0.4531
Cr ×8 at 0.5520 0.3582 0.2068
N ×8 at 0.6791 0.3637 0.5244
N ×8 at 0.1422 0.3970 0.4694
N ×8 at 0.2826 0.2346 0.2409
N ×8 at 0.2771 0.4684 0.1985
Volume 52.4 Å³ per formula unit, formation energy −366 kJ/mol

ZnCr2N2
Space group P-4m2 (No. 115), 5 atoms in the conventional cell
Cell: a = 3.682 Å, c = 5.299 Å
Zn ×1 at 0.0000 0.0000 0.5000
Cr ×2 at 0.5000 0.5000 0.2499
N ×2 at 0.5000 0.0000 0.7287
Volume 71.8 Å³ per formula unit, formation energy 221 kJ/mol
Same arrangement of atoms: ZnNi2N2

ZnCrN2
Space group Pna2_1 (No. 33), 16 atoms in the conventional cell
Cell: a = 5.523 Å, b = 6.379 Å, c = 5.158 Å
Zn ×4 at 0.0889 0.8777 0.9990
Cr ×4 at 0.0761 0.3734 0.9967
N ×4 at 0.0654 0.3891 0.3586
N ×4 at 0.1003 0.8600 0.3957
Volume 45.4 Å³ per formula unit, formation energy −76 kJ/mol

Na3Cr
Space group I4/mmm (No. 139), 8 atoms in the conventional cell
Cell: a = 4.949 Å, c = 9.627 Å
Na ×2 at 0.0000 0.0000 0.5000
Na ×4 at 0.5000 0.0000 0.2500
Cr ×2 at 0.5000 0.5000 0.5000
Volume 117.9 Å³ per formula unit, formation energy 197 kJ/mol
Same arrangement of atoms: Dy3Y, RuIr3, Ba3Nd, YbY3

Na5CrO4
Space group Pbca (No. 61), 80 atoms in the conventional cell
Cell: a = 5.925 Å, b = 17.619 Å, c = 10.523 Å
Na ×8 at 0.4117 0.0637 0.9234
Na ×8 at 0.9169 0.7478 0.9269
Na ×8 at 0.5705 0.5006 0.8404
Na ×8 at 0.4092 0.6739 0.8215
Na ×8 at 0.8877 0.3638 0.8060
Cr ×8 at 0.3131 0.3781 0.9594
O ×8 at 0.6272 0.3821 0.9754
O ×8 at 0.2165 0.2916 0.8682
O ×8 at 0.1842 0.4504 0.8505
O ×8 at 0.7373 0.1251 0.8633
Volume 137.3 Å³ per formula unit, formation energy −1598 kJ/mol